Relaxed crystal structures (computed, ±0.7 kcal/mol per atom)

### Na2TeO5
Space group P2_1 (No. 4), 16 atoms in the conventional cell
Cell: a = 6.167 Å, b = 6.591 Å, c = 6.700 Å, β = 112.29 °
Na ×2 at 0.0731 0.3543 0.2056; neighbours 7 O at 2.29–2.91 Å
Na ×2 at 0.5791 0.7205 0.1853; neighbours 6 O at 2.26–2.80 Å
Te ×2 at 0.2185 0.8343 0.4555; neighbours 3 O at 1.83–2.01 Å
O ×2 at 0.3084 0.0483 0.1445; neighbours 2 O at 1.41–1.53 Å, 4 Na at 2.61–2.91 Å
O ×2 at 0.3197 0.9439 0.9655; neighbours 1 O at 1.41 Å, 3 Na at 2.26–2.33 Å
O ×2 at 0.0624 0.2441 0.5459; neighbours 1 Te at 1.83 Å, 2 Na at 2.27–2.42 Å
O ×2 at 0.3263 0.6191 0.3476; neighbours 1 Te at 1.83 Å, 2 Na at 2.29–2.31 Å
O ×2 at 0.9170 0.4858 0.8257; neighbours 1 O at 1.53 Å, 1 Te at 2.01 Å, 2 Na at 2.44–2.51 Å
Volume 126.0 Å³ per formula unit, formation energy -197 kcal/mol

---

### Na2Te4O9
Space group P-1 (No. 2), 30 atoms in the conventional cell
Cell: a = 6.853 Å, b = 7.296 Å, c = 10.410 Å, α = 69.64 °, β = 89.93 °, γ = 69.49 °
Na ×2 at 0.0217 0.1794 0.3643; neighbours 5 O at 2.28–2.70 Å
Na ×2 at 0.5234 0.2214 0.5112; neighbours 6 O at 2.31–2.93 Å
Te ×2 at 0.9713 0.3272 0.6714; neighbours 4 O at 1.81–2.12 Å
Te ×2 at 0.4820 0.2051 0.1930; neighbours 4 O at 1.83–2.30 Å
Te ×2 at 0.5433 0.6368 0.2111; neighbours 4 O at 1.87–2.43 Å
Te ×2 at 0.9877 0.2822 0.0133; neighbours 5 O at 1.91–2.26 Å
O ×2 at 0.0300 0.1555 0.8632; neighbours 2 Te at 1.90–2.05 Å
O ×2 at 0.9629 0.8745 0.4027; neighbours 1 Te at 1.81 Å, 2 Na at 2.30–2.31 Å
O ×2 at 0.2853 0.1358 0.0926; neighbours 2 Te at 1.96–2.00 Å
O ×2 at 0.6609 0.3317 0.6677; neighbours 2 Te at 1.89–2.12 Å, 2 Na at 2.37–2.93 Å
O ×2 at 0.9418 0.4987 0.1164; neighbours 2 Te at 1.91–2.14 Å, 1 Na at 2.70 Å
O ×2 at 0.3658 0.1420 0.3527; neighbours 1 Te at 1.83 Å, 3 Na at 2.28–2.36 Å
O ×2 at 0.3335 0.5015 0.1083; neighbours 3 Te at 1.90–2.43 Å
O ×2 at 0.3360 0.6574 0.7051; neighbours 2 Te at 1.87–2.30 Å, 2 Na at 2.30–2.45 Å
O ×2 at 0.7134 0.6931 0.3279; neighbours 2 Te at 1.92–2.11 Å, 1 Na at 2.42 Å
Volume 226.4 Å³ per formula unit, formation energy -474 kcal/mol